## Relaxed crystal structures (computed, ±0.05 eV/atom)

### BaBe2N2
Space group I4/mcm (No. 140), 20 atoms in the conventional cell
Cell: a = 5.645 Å, c = 8.316 Å
Ba ×4 at 0.5000 0.5000 0.2500; neighbours 8 N at 2.96 Å
Be ×8 at 0.1282 0.6282 0.5000; neighbours 3 N at 1.64–1.68 Å
N ×8 at 0.8336 0.6664 0.5000; neighbours 3 Be at 1.64–1.68 Å, 4 Ba at 2.96 Å
Volume 66.2 Å³ per formula unit, formation energy -1.144 eV/atom

### CeRh2B2C
Space group I4/mmm (No. 139), 12 atoms in the conventional cell
Cell: a = 3.837 Å, c = 10.130 Å
Ce ×2 at 0.5000 0.5000 0.5000; neighbours 4 C at 2.71 Å, 10 B at 3.10–3.57 Å, 8 Rh at 3.18 Å, 4 Ce at 3.84 Å
B ×4 at 0.5000 0.5000 0.8520; neighbours 1 C at 1.50 Å, 4 Rh at 2.18 Å, 5 Ce at 3.10–3.57 Å
Rh ×4 at 0.0000 0.5000 0.7500; neighbours 4 B at 2.18 Å, 4 Rh at 2.71 Å, 4 Ce at 3.18 Å
C ×2 at 0.0000 0.0000 0.5000; neighbours 2 B at 1.50 Å, 4 Ce at 2.71 Å
Volume 74.6 Å³ per formula unit, formation energy -0.658 eV/atom

### H3S
Space group P1 (No. 1), 32 atoms in the conventional cell
Cell: a = 6.553 Å, b = 8.039 Å, c = 8.157 Å, α = 89.99 °, β = 89.70 °, γ = 89.99 °
H ×1 at 0.7157 0.0345 0.4099; neighbours 1 S at 1.34 Å
H ×1 at 0.0679 0.6662 0.2552; neighbours 1 S at 1.34 Å
H ×1 at 0.5694 0.6236 0.9581; neighbours 1 S at 1.34 Å
H ×1 at 0.5732 0.4660 0.2582; neighbours 1 S at 1.34 Å
H ×1 at 0.2472 0.3396 0.1047; neighbours 1 S at 1.34 Å
H ×1 at 0.2668 0.7768 0.1141; neighbours 1 S at 1.34 Å
H ×1 at 0.0983 0.4665 0.9409; neighbours 1 S at 1.34 Å
H ×1 at 0.2094 0.0373 0.8228; neighbours 1 S at 1.34 Å
H ×1 at 0.9005 0.8992 0.5400; neighbours 1 S at 1.34 Å
H ×1 at 0.2282 0.0466 0.3920; neighbours 1 S at 1.34 Å
H ×1 at 0.3938 0.2087 0.5108; neighbours 1 S at 1.34 Å
H ×1 at 0.8889 0.2089 0.6714; neighbours 1 S at 1.34 Å
H ×1 at 0.7069 0.7719 0.8050; neighbours 1 S at 1.34 Å
H ×1 at 0.3730 0.8920 0.6831; neighbours 1 S at 1.34 Å
H ×1 at 0.7294 0.3134 0.1207; neighbours 1 S at 1.34 Å
H ×1 at 0.7398 0.3784 0.7922; neighbours 1 S at 1.34 Å
H ×1 at 0.9476 0.0054 0.1298
H ×1 at 0.4748 0.0622 0.1381
H ×1 at 0.5424 0.0186 0.0783
H ×1 at 0.9897 0.0778 0.0837
H ×1 at 0.9922 0.5168 0.5532
H ×1 at 0.0058 0.5838 0.6152
H ×1 at 0.4571 0.5213 0.6330
H ×1 at 0.4382 0.5799 0.5641
S ×1 at 0.2603 0.7212 0.2691; neighbours 2 H at 1.34 Å
S ×1 at 0.7536 0.3875 0.2665; neighbours 2 H at 1.34 Å
S ×1 at 0.7565 0.6896 0.9421; neighbours 2 H at 1.34 Å
S ×1 at 0.2577 0.3617 0.9417; neighbours 2 H at 1.34 Å
S ×1 at 0.2113 0.8753 0.7834; neighbours 2 H at 1.34 Å
S ×1 at 0.7247 0.8755 0.4592; neighbours 2 H at 1.34 Å
S ×1 at 0.7109 0.2180 0.7530; neighbours 2 H at 1.34 Å
S ×1 at 0.2158 0.2089 0.4300; neighbours 2 H at 1.34 Å
Volume 53.7 Å³ per formula unit, formation energy -0.138 eV/atom